Isostructural AlT, T = P, As and Bi, F-43m (No. 216) (computed, ±0.05 eV per atom)

| compound | a (Å) | formation energy from the elements (eV per formula unit) |
| --- | --- | --- |
| AlP | 5.454 | -1.53 |
| AlAs | 5.651 | -1.29 |
| AlBi | 6.299 | 0.01 |